# Crystal structures (computed, ±0.7 kcal/mol per atom)

### KSnO2
Space group P-1 (No. 2), 16 atoms in the conventional cell
Cell: a = 6.572 Å, b = 6.574 Å, c = 7.348 Å, α = 96.60 °, β = 115.68 °, γ = 102.09 °
K ×2 at 0.2680 0.9770 0.2618
K ×2 at 0.7568 0.5513 0.0135
Sn ×2 at 0.2107 0.8956 0.7397
Sn ×2 at 0.7388 0.5090 0.5007
O ×2 at 0.0197 0.6925 0.4409
O ×2 at 0.4140 0.6930 0.7836
O ×2 at 0.9564 0.7095 0.7907
O ×2 at 0.4845 0.6705 0.4086
Volume 68.0 Å³ per formula unit, formation energy -166 kcal/mol

---

### K2Sn3O7
Space group Pnma (No. 62), 48 atoms in the conventional cell
Cell: a = 16.738 Å, b = 3.128 Å, c = 12.604 Å
K ×4 at 0.8061 0.2500 0.9402
K ×4 at 0.9339 0.2500 0.3935
Sn ×4 at 0.5188 0.2500 0.6118
Sn ×4 at 0.7917 0.2500 0.2086
Sn ×4 at 0.8756 0.2500 0.6647
O ×4 at 0.5952 0.2500 0.0692
O ×4 at 0.6735 0.2500 0.2590
O ×4 at 0.6787 0.2500 0.8031
O ×4 at 0.7510 0.2500 0.6107
O ×4 at 0.9006 0.2500 0.1311
O ×4 at 0.9803 0.2500 0.7416
O ×4 at 0.0515 0.2500 0.0530
Volume 165.0 Å³ per formula unit, formation energy -552 kcal/mol

---

### K2SnO3
Space group Pnma (No. 62), 24 atoms in the conventional cell
Cell: a = 5.717 Å, b = 10.275 Å, c = 6.993 Å
K ×8 at 0.2340 0.0877 0.8871
Sn ×4 at 0.7315 0.7500 0.6596
O ×8 at 0.9926 0.8793 0.7256
O ×4 at 0.3409 0.2500 0.6085
Volume 102.7 Å³ per formula unit, formation energy -259 kcal/mol

---

### K2SnO2
Space group P-1 (No. 2), 20 atoms in the conventional cell
Cell: a = 7.143 Å, b = 7.403 Å, c = 9.788 Å, α = 85.66 °, β = 70.48 °, γ = 61.46 °
K ×2 at 0.3896 0.5720 0.8635
K ×2 at 0.9363 0.5444 0.8244
K ×2 at 0.9315 0.0647 0.8125
K ×2 at 0.2434 0.2532 0.4895
Sn ×2 at 0.3955 0.0556 0.8754
Sn ×2 at 0.6950 0.2950 0.5253
O ×2 at 0.0652 0.2150 0.9837
O ×2 at 0.5057 0.1886 0.9909
O ×2 at 0.3433 0.4817 0.6235
O ×2 at 0.8018 0.4003 0.6491
Volume 106.6 Å³ per formula unit, formation energy -186 kcal/mol

---

### K2SnO6
Space group P-1 (No. 2), 9 atoms in the conventional cell
Cell: a = 4.649 Å, b = 4.904 Å, c = 6.904 Å, α = 106.29 °, β = 102.89 °, γ = 91.24 °
K ×2 at 0.4822 0.3429 0.7269
Sn ×1 at 0.0000 0.0000 0.0000
O ×2 at 0.0574 0.3795 0.9311
O ×2 at 0.7599 0.8243 0.6938
O ×2 at 0.6099 0.0998 0.0894
Volume 146.7 Å³ per formula unit, formation energy -190 kcal/mol

---

### K4SnO4
Space group P-1 (No. 2), 18 atoms in the conventional cell
Cell: a = 6.462 Å, b = 6.474 Å, c = 9.698 Å, α = 71.71 °, β = 79.76 °, γ = 67.19 °
K ×2 at 0.7580 0.4115 0.8311
K ×2 at 0.2257 0.4876 0.5600
K ×2 at 0.7420 0.7618 0.0252
K ×2 at 0.2772 0.0395 0.3843
Sn ×2 at 0.7784 0.1550 0.2469
O ×2 at 0.5323 0.2963 0.3785
O ×2 at 0.9650 0.8420 0.3545
O ×2 at 0.9674 0.3477 0.1923
O ×2 at 0.6339 0.1585 0.0851
Volume 177.2 Å³ per formula unit, formation energy -365 kcal/mol

# Crystal structures (±0.03 eV per atom)

### K2SnO6
Space group P2/m (No. 10), 9 atoms in the conventional cell
Cell: a = 5.052 Å, b = 3.101 Å, c = 9.696 Å, β = 97.34 °
K ×2 at 0.0942 0.5000 0.2949; neighbours 8 O at 2.67–3.26 Å
Sn ×1 at 0.5000 0.0000 0.0000; neighbours 6 O at 2.04–2.21 Å
O ×2 at 0.1307 0.0000 0.5239; neighbours 1 O at 1.34 Å, 4 K at 2.70 Å
O ×2 at 0.0611 0.0000 0.9437; neighbours 1 O at 1.32 Å, 1 Sn at 2.21 Å, 2 K at 2.81 Å
O ×2 at 0.4869 0.5000 0.1352; neighbours 2 Sn at 2.04 Å, 2 K at 2.67–3.26 Å
Volume 150.7 Å³ per formula unit, formation energy -10.19 eV per formula unit

### KTbSnWO6
Space group Cc (No. 9), 40 atoms in the conventional cell
Cell: a = 8.369 Å, b = 8.374 Å, c = 8.401 Å, β = 91.36 °
K ×4 at 0.4995 0.4992 0.2548; neighbours 12 O at 2.78–3.26 Å
Tb ×4 at 0.2564 0.7582 0.5063; neighbours 6 O at 2.19–2.38 Å
Sn ×4 at 0.5549 0.0427 0.7982; neighbours 4 O at 2.15–2.90 Å
W ×4 at 0.2575 0.7539 0.0099; neighbours 6 O at 1.81–2.10 Å
O ×4 at 0.4731 0.7315 0.9973; neighbours 1 W at 1.82 Å, 1 Tb at 2.37 Å, 2 K at 2.82–2.91 Å
O ×4 at 0.5155 0.2322 0.9737; neighbours 1 W at 2.05 Å, 1 Tb at 2.19 Å, 1 Sn at 2.20 Å, 2 K at 2.91–3.26 Å
O ×4 at 0.2375 0.9686 0.9884; neighbours 1 W at 1.81 Å, 1 Tb at 2.30 Å, 2 K at 2.78–3.04 Å
O ×4 at 0.7324 0.0076 0.9841; neighbours 1 W at 2.08 Å, 1 Sn at 2.15 Å, 1 Tb at 2.24 Å, 2 K at 2.99–3.15 Å
O ×4 at 0.7339 0.2229 0.7630; neighbours 1 W at 2.10 Å, 1 Sn at 2.15 Å, 1 Tb at 2.19 Å, 2 K at 2.90–3.04 Å
O ×4 at 0.7395 0.7609 0.7243; neighbours 1 W at 1.82 Å, 1 Tb at 2.38 Å, 1 Sn at 2.90 Å, 2 K at 2.97 Å
Volume 147.1 Å³ per formula unit, formation energy -25.16 eV per formula unit